# Polymorphs of Mg5Cd (computed, from a machine-learned potential, ±7 meV/atom)

1) Amm2, 132.0 Å³ per formula unit, energy above the lowest 4 meV/atom
   Mg: 12 Mg at 3.13–3.18 Å
   Mg: 8 Mg at 3.11–3.18 Å, 4 Cd at 3.14 Å
   Mg: 10 Mg at 3.11–3.18 Å, 2 Cd at 3.12 Å
   Mg: 2 Cd at 3.08 Å, 10 Mg at 3.13–3.22 Å
   Mg: 2 Cd at 3.12 Å, 10 Mg at 3.13–3.22 Å
   Cd: 10 Mg at 3.08–3.14 Å, 2 Cd at 3.18 Å
2) Cm, 132.2 Å³ per formula unit, energy above the lowest 4 meV/atom
   Mg: 2 Cd at 3.10 Å, 10 Mg at 3.12–3.22 Å
   Mg: 9 Mg at 3.08–3.18 Å, 3 Cd at 3.11–3.17 Å
   Mg: 2 Cd at 3.07 Å, 10 Mg at 3.14–3.22 Å
   Mg: 11 Mg at 3.12–3.18 Å, 1 Cd at 3.14 Å
   Mg: 10 Mg at 3.08–3.20 Å, 2 Cd at 3.15 Å
   Cd: 10 Mg at 3.07–3.17 Å, 2 Cd at 3.18 Å
3) R32, 131.7 Å³ per formula unit, energy above the lowest 0 meV/atom
   Mg: 10 Mg at 3.12–3.17 Å, 2 Cd at 3.14 Å
   Mg: 3 Cd at 3.14 Å, 9 Mg at 3.14–3.16 Å
   Cd: 12 Mg at 3.14 Å
4) P-6m2, 133.4 Å³ per formula unit, energy above the lowest 15 meV/atom
   Mg: 3 Cd at 3.04 Å, 9 Mg at 3.17 Å
   Mg: 12 Mg at 3.17 Å
   Mg: 12 Mg at 3.18 Å
   Cd: 6 Mg at 3.04 Å, 6 Cd at 3.18 Å